# Crystal structures of GaW12O40 (computed, ±8 kcal/mol)

A) P1, 900.2 Å³ per formula unit, relative energy 0.0 kcal/mol
   Ga: 4 O at 1.81–1.84 Å
   W: 6 O at 1.68–2.33 Å
   O: 1 to 3 W at 1.68–2.33 Å, 0 to 1 O at 1.50 Å, 0 to 1 Ga at 1.81–1.84 Å
B) R3m, 2272.1 Å³ per formula unit, relative energy 19.1 kcal/mol
   Ga: 4 O at 1.81 Å
   W: 6 O at 1.69–2.26 Å
   O: 0 to 1 Ga at 1.81 Å, 1 to 3 W at 1.69–2.26 Å


# Crystal structures of WGe2O6 (±7 meV/atom)

1) P2_1/c, 104.8 Å³ per formula unit, relative energy 13 meV/atom; a = 9.724 Å, b = 8.727 Å, c = 5.030 Å, β = 100.9 °
   Ge: 4 O at 1.70–1.79 Å
   W: 6 O at 1.93–2.11 Å, 2 W at 2.80 Å
   O: 1 to 2 Ge at 1.70–1.79 Å, 0 to 2 W at 1.93–2.11 Å
2) P-1, 110.2 Å³ per formula unit, relative energy 0 meV/atom; a = 5.255 Å, b = 6.592 Å, c = 6.669 Å, α = 83.3 °, β = 80.4 °, γ = 76.2 °
   Ge: 4 O at 1.70–1.80 Å
   W: 6 O at 1.94–2.18 Å, 1 W at 2.49 Å
   O: 1 to 2 Ge at 1.70–1.80 Å, 0 to 2 W at 1.94–2.18 Å


# Relaxed crystal structures (±0.05 eV per atom)

W3Al4Ge2
Space group C2 (No. 5), 18 atoms in the conventional cell
Cell: a = 4.820 Å, b = 8.356 Å, c = 6.684 Å, β = 90.13 °
Al ×2 at 0.5000 0.6540 0.0000; neighbours 5 Al at 2.60–2.79 Å, 5 W at 2.68–2.79 Å
Al ×4 at 0.7604 0.5871 0.3310; neighbours 1 Al at 2.60 Å, 5 W at 2.62–2.84 Å, 4 Ge at 2.65–2.82 Å
Al ×2 at 0.0000 0.8210 0.0000; neighbours 2 Ge at 2.62 Å, 5 W at 2.67–2.78 Å, 3 Al at 2.78 Å
Ge ×4 at 0.7681 0.9245 0.3296; neighbours 5 W at 2.61–2.79 Å, 5 Al at 2.62–2.82 Å
W ×4 at 0.2697 0.7574 0.3401; neighbours 4 Ge at 2.62–2.79 Å, 6 Al at 2.62–2.84 Å, 4 W at 3.08–3.45 Å
W ×2 at 0.5000 0.9877 0.0000; neighbours 2 Ge at 2.61 Å, 8 Al at 2.63–2.79 Å, 4 W at 3.18–3.45 Å
Volume 134.6 Å³ per formula unit, formation energy -0.98 eV per formula unit

Na3Cd
Space group P6_3/mmc (No. 194), 8 atoms in the conventional cell
Cell: a = 6.990 Å, c = 5.627 Å
Na ×6 at 0.1733 0.3465 0.2500; neighbours 8 Na at 3.36–3.63 Å, 4 Cd at 3.42–3.50 Å
Cd ×2 at 0.3333 0.6667 0.7500; neighbours 12 Na at 3.42–3.50 Å
Volume 119.1 Å³ per formula unit, formation energy -0.01 eV per formula unit

Na2SrP4O18
Space group P1 (No. 1), 25 atoms in the conventional cell
Cell: a = 7.146 Å, b = 7.599 Å, c = 8.368 Å, α = 112.73 °, β = 109.57 °, γ = 99.87 °
Na ×1 at 0.5549 0.7458 0.4992; neighbours 6 O at 2.32–2.58 Å
Na ×1 at 0.0785 0.2771 0.5092; neighbours 5 O at 2.30–2.45 Å
Sr ×1 at 0.4784 0.5762 0.9953; neighbours 8 O at 2.42–2.88 Å
P ×1 at 0.0144 0.7102 0.7881; neighbours 4 O at 1.47–1.61 Å
P ×1 at 0.3140 0.3084 0.2190; neighbours 4 O at 1.48–1.61 Å
P ×1 at 0.2255 0.9157 0.2136; neighbours 4 O at 1.48–1.61 Å
P ×1 at 0.0672 0.1055 0.7992; neighbours 4 O at 1.47–1.62 Å
O ×1 at 0.7872 0.6216 0.6544; neighbours 1 P at 1.47 Å, 1 Na at 2.32 Å
O ×1 at 0.2640 0.4114 0.3814; neighbours 1 P at 1.48 Å, 2 Na at 2.30–2.57 Å
O ×1 at 0.1332 0.9767 0.3512; neighbours 1 P at 1.48 Å, 1 Na at 2.33 Å
O ×1 at 0.8424 0.0469 0.6694; neighbours 1 P at 1.47 Å, 1 Na at 2.32 Å
O ×1 at 0.4928 0.4286 0.2079; neighbours 1 P at 1.49 Å, 1 Sr at 2.43 Å, 1 Na at 2.51 Å
O ×1 at 0.1548 0.5868 0.7721; neighbours 1 P at 1.49 Å, 1 Na at 2.33 Å, 1 Sr at 2.48 Å
O ×1 at 0.2329 0.2318 0.7797; neighbours 1 P at 1.49 Å, 1 Na at 2.35 Å, 1 Sr at 2.42 Å
O ×1 at 0.3636 0.7901 0.2260; neighbours 1 P at 1.49 Å, 1 Na at 2.42 Å, 1 Sr at 2.48 Å
O ×1 at 0.1027 0.2183 0.0207; neighbours 2 P at 1.61 Å
O ×1 at 0.0288 0.7993 0.0021; neighbours 2 P at 1.61 Å
O ×1 at 0.1298 0.9094 0.7870; neighbours 2 P at 1.60 Å
O ×1 at 0.3590 0.1068 0.2121; neighbours 2 P at 1.60 Å
O ×1 at 0.7413 0.9914 0.9724; neighbours 2 O at 1.44 Å
O ×1 at 0.5411 0.0246 0.9320; neighbours 2 O at 1.44 Å
O ×1 at 0.5727 0.3487 0.6854; neighbours 1 Sr at 2.88 Å
O ×1 at 0.8801 0.5743 0.2150; neighbours 1 Sr at 2.85 Å
O ×1 at 0.5475 0.8270 0.8261; neighbours 2 O at 1.44 Å, 1 Na at 2.58 Å, 1 Sr at 2.85 Å
O ×1 at 0.7668 0.9678 0.2813; neighbours 1 Na at 2.45 Å, 1 Sr at 2.81 Å
Volume 370.5 Å³ per formula unit, formation energy -39.30 eV per formula unit

BaCaGdSbO6
Space group C2/c (No. 15), 40 atoms in the conventional cell
Cell: a = 8.274 Å, b = 8.266 Å, c = 8.333 Å, β = 90.07 °
Ba ×4 at 0.0000 0.4868 0.7500; neighbours 12 O at 2.71–3.60 Å
Ca ×4 at 0.0000 0.9843 0.7500; neighbours 6 O at 2.41–2.97 Å
Gd ×4 at 0.7500 0.7500 0.0000; neighbours 6 O at 2.22–2.30 Å
Sb ×4 at 0.7500 0.2500 0.0000; neighbours 6 O at 1.97–2.00 Å
O ×8 at 0.0188 0.7971 0.0532; neighbours 1 Sb at 2.00 Å, 1 Gd at 2.30 Å, 2 Ca at 2.45–2.97 Å, 2 Ba at 2.87–3.60 Å
O ×8 at 0.7909 0.5157 0.5019; neighbours 1 Sb at 1.97 Å, 1 Gd at 2.22 Å, 2 Ba at 2.71–2.72 Å
O ×8 at 0.1970 0.7698 0.7671; neighbours 1 Sb at 2.00 Å, 1 Gd at 2.28 Å, 1 Ca at 2.41 Å, 2 Ba at 2.85–3.09 Å
Volume 142.5 Å³ per formula unit, formation energy -29.55 eV per formula unit

MgC4O6
Space group C2/c (No. 15), 44 atoms in the conventional cell
Cell: a = 12.607 Å, b = 7.393 Å, c = 6.637 Å, β = 113.24 °
Mg ×4 at 0.2500 0.2500 0.5000; neighbours 6 O at 2.01–2.24 Å
C ×8 at 0.0413 0.8792 0.3367; neighbours 2 C at 1.21–1.46 Å
C ×8 at 0.6386 0.3827 0.5498; neighbours 2 O at 1.25 Å, 1 C at 1.46 Å
O ×8 at 0.7156 0.4998 0.5807; neighbours 1 C at 1.26 Å, 1 Mg at 2.02 Å
O ×8 at 0.1372 0.7674 0.6858; neighbours 1 C at 1.25 Å, 1 Mg at 2.01 Å
O ×8 at 0.1134 0.3858 0.5830; neighbours 1 Mg at 2.24 Å
Volume 142.1 Å³ per formula unit, formation energy -4.92 eV per formula unit

K2CdCr2H4O10
Space group P-1 (No. 2), 19 atoms in the conventional cell
Cell: a = 5.880 Å, b = 6.390 Å, c = 7.530 Å, α = 108.97 °, β = 96.84 °, γ = 109.44 °
K ×2 at 0.3523 0.6999 0.2375; neighbours 8 O at 2.73–2.96 Å
Cr ×2 at 0.6775 0.3451 0.2414; neighbours 4 O at 1.62–1.67 Å
Cd ×1 at 0.0000 0.0000 0.0000; neighbours 6 O at 2.25–2.29 Å
H ×2 at 0.1295 0.1248 0.3995; neighbours 1 O at 0.98 Å
H ×2 at 0.9412 0.8523 0.3172; neighbours 1 O at 0.98 Å
O ×2 at 0.0719 0.9700 0.2888; neighbours 2 H at 0.98 Å, 1 Cd at 2.25 Å, 1 K at 2.73 Å
O ×2 at 0.6460 0.1824 0.3694; neighbours 1 Cr at 1.62 Å, 2 K at 2.74–2.81 Å
O ×2 at 0.7585 0.6317 0.3829; neighbours 1 Cr at 1.66 Å, 1 K at 2.73 Å
O ×2 at 0.4095 0.2587 0.0808; neighbours 1 Cr at 1.67 Å, 1 Cd at 2.29 Å, 2 K at 2.83–2.96 Å
O ×2 at 0.8943 0.3213 0.1210; neighbours 1 Cr at 1.67 Å, 1 Cd at 2.28 Å, 2 K at 2.76–2.85 Å
Volume 244.0 Å³ per formula unit, formation energy -31.16 eV per formula unit


# Crystal structures of WGe2 (±7 meV/atom)

a) Pnma, 46.8 Å³ per formula unit, relative energy 0 meV/atom; a = 6.367 Å, b = 3.454 Å, c = 8.518 Å
   Ge (0.366, 0.250, 0.959): 4 Ge at 2.52–2.71 Å, 4 W at 2.56–2.69 Å
   Ge (0.437, 0.250, 0.368): 5 W at 2.65–2.84 Å, 2 Ge at 2.71 Å
   W (0.751, 0.250, 0.829): 9 Ge at 2.56–2.84 Å, 4 W at 3.45 Å
b) I4/mmm, 44.8 Å³ per formula unit, relative energy 22 meV/atom; a = 3.312 Å, c = 8.178 Å
   Ge (0.500, 0.500, 0.838): 5 Ge at 2.66–2.74 Å, 5 W at 2.69–2.76 Å
   W (0.500, 0.500, 0.500): 10 Ge at 2.69–2.76 Å, 4 W at 3.31 Å


# Crystal structures of MgWGe2O6 (±6 kJ/mol)

a) P2_1/c, 127.2 Å³ per formula unit, relative energy 5.0 kJ/mol; a = 12.108 Å, b = 8.333 Å, c = 5.131 Å, β = 100.6 °
   Mg: 5 O at 1.99–2.16 Å
   Ge: 3 to 4 O at 1.69–1.98 Å
   W: 6 O at 1.93–2.10 Å, 2 W at 2.78 Å
   O: 0 to 2 Ge at 1.69–1.98 Å, 0 to 2 Mg at 1.99–2.16 Å, 0 to 2 W at 1.93–2.10 Å
b) C2/c, 143.1 Å³ per formula unit, relative energy 0.0 kJ/mol; a = 13.128 Å, b = 8.916 Å, c = 4.895 Å, β = 92.8 °
   Mg: 6 O at 2.04–2.23 Å
   Ge: 3 O at 1.87–1.96 Å
   W: 6 O at 1.83–2.11 Å
   O: 0 to 2 Ge at 1.87–1.96 Å, 0 to 2 Mg at 2.04–2.23 Å, 0 to 2 W at 1.83–2.11 Å


# Crystal structures of CaWGe2O6 (±7 meV/atom)

a) P-1, 150.5 Å³ per formula unit, energy above the lowest 0 meV/atom
   Ca: 8 O at 2.37–2.64 Å
   Ge: 3 O at 1.87–2.06 Å
   W: 6 O at 1.78–2.30 Å
   O: 0 to 2 Ge at 1.87–2.06 Å, 1 to 2 Ca at 2.37–2.64 Å, 0 to 2 W at 1.78–2.30 Å
b) P-1, 132.6 Å³ per formula unit, energy above the lowest 25 meV/atom
   Ca: 8 O at 2.25–3.00 Å
   Ge: 3 to 4 O at 1.71–1.94 Å
   W: 6 O at 1.88–2.33 Å, 1 W at 2.47 Å
   O: 0 to 2 Ge at 1.71–1.94 Å, 1 to 2 Ca at 2.25–3.00 Å, 0 to 2 W at 1.88–2.33 Å


# Crystal structures of WGeO4 (±0.9 kcal/mol)

A) P2_13, 92.8 Å³ per formula unit, relative energy 9.1 kcal/mol; a = 7.186 Å
   Ge: 3 O at 1.96 Å
   W: 4 O at 1.73–1.79 Å
   O: 1 W at 1.73–1.79 Å, 0 to 1 Ge at 1.96 Å
B) P2_1/c, 78.5 Å³ per formula unit, relative energy 0.0 kcal/mol; a = 4.945 Å, b = 11.326 Å, c = 7.461 Å, β = 131.3 °
   Ge: 3 O at 1.94–2.01 Å
   W: 6 O at 1.76–2.18 Å
   O: 1 to 2 W at 1.76–2.18 Å, 0 to 2 Ge at 1.94–2.01 Å
C) P2_1/c, 80.8 Å³ per formula unit, relative energy 8.5 kcal/mol; a = 7.480 Å, b = 7.052 Å, c = 14.193 Å, β = 120.3 °
   Ge: 2 to 3 O at 1.93–1.99 Å
   W: 6 O at 1.73–2.20 Å
   O: 1 to 2 W at 1.73–2.20 Å, 0 to 1 Ge at 1.93–1.99 Å
D) P-1, 80.4 Å³ per formula unit, relative energy 3.6 kcal/mol; a = 4.809 Å, b = 5.001 Å, c = 6.849 Å, α = 82.0 °, β = 82.4 °, γ = 83.1 °
   Ge: 3 O at 1.92–2.05 Å
   W: 6 O at 1.71–2.31 Å
   O: 1 to 2 W at 1.71–2.31 Å, 0 to 1 Ge at 1.92–2.05 Å


# Relaxed crystal structures (±0.03 eV/atom)

WGe2O6
Space group P2_1/c (No. 14), 36 atoms in the conventional cell
Cell: a = 9.724 Å, b = 8.727 Å, c = 5.030 Å, β = 100.86 °
Ge ×4 at 0.0645 0.6493 0.8090
Ge ×4 at 0.4290 0.6513 0.2675
W ×4 at 0.2524 0.3200 0.9492
O ×4 at 0.3766 0.6881 0.5703
O ×4 at 0.1189 0.6912 0.1500
O ×4 at 0.3711 0.0218 0.6361
O ×4 at 0.1308 0.0244 0.2396
O ×4 at 0.8779 0.6629 0.7604
O ×4 at 0.6159 0.6618 0.3351
Volume 104.8 Å³ per formula unit, formation energy -1.839 eV/atom

W2Ge3O12
Space group Ia-3d (No. 230), 136 atoms in the conventional cell
Cell: a = 12.100 Å
Ge ×24 at 0.7500 0.1250 0.0000
W ×16 at 0.2500 0.2500 0.2500
O ×96 at 0.1047 0.7039 0.7122
Volume 221.5 Å³ per formula unit, formation energy -1.911 eV/atom
Same arrangement of atoms: W2Si3O12, Mo2Si3O12, Mo2Ge3O12, Ge3Te2O12